# Crystal structures of Li2NiP5O15 (computed, ±7 meV/atom)

a) P1, 265.1 Å³ per formula unit, energy above the lowest 24 meV/atom
   Li: 4 O at 1.86–2.46 Å
   Ni: 6 O at 1.82–2.17 Å
   P: 4 O at 1.46–1.63 Å
   O: 1 to 2 P at 1.46–1.63 Å, 0 to 1 Ni at 1.82–2.17 Å, 0 to 2 Li at 1.86–2.46 Å
b) Cc, 273.7 Å³ per formula unit, energy above the lowest 73 meV/atom
   Li: 3 to 4 O at 1.82–2.17 Å
   Ni: 6 O at 1.94–2.30 Å
   P: 4 O at 1.46–1.62 Å
   O: 1 to 2 P at 1.46–1.62 Å, 0 to 1 Ni at 1.94–2.30 Å, 0 to 2 Li at 1.82–2.17 Å
c) P2_1/m, 266.6 Å³ per formula unit, energy above the lowest 0 meV/atom
   Li: 4 O at 1.90–2.24 Å
   Ni: 6 O at 1.84–2.13 Å
   P: 4 O at 1.46–1.61 Å
   O: 1 to 2 P at 1.46–1.61 Å, 0 to 2 Li at 1.90–2.24 Å, 0 to 1 Ni at 1.84–2.13 Å


# Crystal structures of Li2NiSi3O8

A) P2_1, 160.8 Å³ per formula unit, relative energy 48 meV/atom
   Li: 4 O at 1.85–2.44 Å
   Si: 4 O at 1.58–1.68 Å
   Ni: 4 O at 1.92–1.96 Å
   O: 1 to 2 Si at 1.58–1.68 Å, 1 Li at 1.85–2.44 Å, 0 to 1 Ni at 1.92–1.96 Å

B) P2_1, 162.4 Å³ per formula unit, relative energy 33 meV/atom
   Li: 4 O at 1.96–2.25 Å
   Si: 4 O at 1.57–1.66 Å
   Ni: 4 O at 1.94–2.01 Å
   O: 1 to 2 Si at 1.57–1.66 Å, 0 to 2 Li at 1.96–2.25 Å, 0 to 1 Ni at 1.94–2.01 Å

C) P4_332, 119.7 Å³ per formula unit, relative energy 0 meV/atom
   Li: 4 O at 1.88–1.92 Å
   Si: 6 O at 1.75–1.83 Å
   Ni: 6 O at 2.05 Å
   O: 2 to 3 Si at 1.75–1.83 Å, 1 Li at 1.88–1.92 Å, 0 to 1 Ni at 2.05 Å


# Crystal structures of Li2NiSi4O10

a) P2_12_12_1, 223.6 Å³ per formula unit, energy above the lowest 15 meV/atom
   Li: 3 to 4 O at 1.84–2.15 Å
   Si: 4 O at 1.58–1.65 Å
   Ni: 4 O at 1.93–2.01 Å
   O: 1 to 2 Si at 1.58–1.65 Å, 0 to 2 Li at 1.84–2.15 Å, 0 to 1 Ni at 1.93–2.01 Å

b) P-1, 191.6 Å³ per formula unit, energy above the lowest 0 meV/atom
   Li: 4 O at 1.87–2.43 Å
   Si: 4 O at 1.57–1.65 Å
   Ni: 5 O at 2.00–2.17 Å
   O: 1 to 2 Si at 1.57–1.65 Å, 0 to 1 Li at 1.87–2.43 Å, 0 to 2 Ni at 2.00–2.17 Å

c) P2_1/c, 232.5 Å³ per formula unit, energy above the lowest 24 meV/atom
   Li: 3 O at 1.86–1.98 Å
   Si: 4 O at 1.57–1.67 Å
   Ni: 4 O at 1.92–2.04 Å
   O: 1 to 2 Si at 1.57–1.67 Å, 0 to 2 Li at 1.86–1.98 Å, 0 to 1 Ni at 1.92–2.04 Å


# Crystal structures of Li2NiSnO4 (±5 kJ/mol)

a) P2/m, 76.7 Å³ per formula unit, energy above the lowest 4.9 kJ/mol
   Li: 6 O at 2.17–2.20 Å
   Li: 6 O at 2.10–2.19 Å
   Ni: 6 O at 2.09 Å
   Sn: 6 O at 2.02–2.08 Å
   O: 1 Sn at 2.02 Å, 2 Ni at 2.09 Å, 3 Li at 2.17–2.19 Å
   O: 2 Sn at 2.08 Å, 1 Ni at 2.10 Å, 3 Li at 2.10–2.20 Å
b) Imma, 76.9 Å³ per formula unit, energy above the lowest 5.3 kJ/mol
   Li: 6 O at 2.10–2.20 Å
   Li: 6 O at 2.18–2.20 Å
   Ni: 6 O at 2.09 Å
   Sn: 6 O at 2.02–2.09 Å
   O: 1 Sn at 2.02 Å, 2 Ni at 2.09 Å, 3 Li at 2.18–2.20 Å
   O: 2 Sn at 2.09 Å, 1 Ni at 2.10 Å, 3 Li at 2.10–2.20 Å
c) I-4m2, 74.9 Å³ per formula unit, energy above the lowest 0.0 kJ/mol
   Li: 6 O at 2.08–2.33 Å
   Li: 6 O at 2.08–2.25 Å
   Ni: 6 O at 2.08 Å
   Sn: 6 O at 2.00–2.08 Å
   O: 1 Sn at 2.00 Å, 3 Li at 2.08–2.33 Å, 2 Ni at 2.08 Å
   O: 3 Li at 2.08–2.25 Å, 2 Sn at 2.08 Å, 1 Ni at 2.08 Å


# Crystal structures of Li2NiTi3O8 (±7 meV/atom)

a) R32, 144.6 Å³ per formula unit, relative energy 14 meV/atom; a = 5.894 Å, c = 14.421 Å
   Li (0.333, 0.667, 0.790): 4 O at 1.96–2.01 Å
   Ti (0.000, 0.533, 0.000): 6 O at 1.84–2.08 Å
   Ni (0.333, 0.667, 0.167): 6 O at 2.06 Å
   O (0.333, 0.667, 0.929): 3 Ti at 2.00 Å, 1 Li at 2.01 Å
   O (0.176, 0.359, 0.074): 2 Ti at 1.84–2.08 Å, 1 Li at 1.96 Å, 1 Ni at 2.06 Å

b) P4_332, 143.6 Å³ per formula unit, relative energy 0 meV/atom; a = 8.312 Å
   Li (0.997, 0.997, 0.997): 4 O at 1.97 Å
   Ti (0.130, 0.120, 0.625): 6 O at 1.91–2.01 Å
   Ni (0.125, 0.875, 0.375): 6 O at 2.07 Å
   O (0.109, 0.123, 0.390): 2 Ti at 1.91–1.96 Å, 1 Li at 1.97 Å, 1 Ni at 2.07 Å
   O (0.111, 0.611, 0.889): 1 Li at 1.97 Å, 3 Ti at 2.01 Å

c) P31c, 142.5 Å³ per formula unit, relative energy 38 meV/atom; a = 5.857 Å, c = 9.591 Å
   Li (0.333, 0.667, 0.898): 4 O at 1.95–2.01 Å
   Li (0.000, 0.000, 0.996): 4 O at 1.76–1.92 Å
   Ti (0.127, 0.790, 0.215): 6 O at 1.82–2.14 Å
   Ni (0.333, 0.667, 0.487): 6 O at 2.08–2.13 Å
   O (0.333, 0.667, 0.108): 3 Ti at 1.98 Å, 1 Li at 2.01 Å
   O (0.000, 0.000, 0.313): 1 Li at 1.76 Å, 3 Ti at 1.97 Å
   O (0.164, 0.844, 0.603): 2 Ti at 1.84–2.14 Å, 1 Li at 1.92 Å, 1 Ni at 2.08 Å
   O (0.031, 0.512, 0.333): 2 Ti at 1.82–2.13 Å, 1 Li at 1.95 Å, 1 Ni at 2.13 Å

d) P2_13, 144.3 Å³ per formula unit, relative energy 31 meV/atom; a = 8.325 Å
   Li (0.626, 0.374, 0.874): 6 O at 2.10 Å
   Li (0.747, 0.247, 0.253): 4 O at 1.97 Å
   Ti (0.615, 0.122, 0.630): 6 O at 1.85–2.07 Å
   Ni (0.502, 0.998, 0.002): 4 O at 1.95 Å
   O (0.607, 0.626, 0.890): 2 Ti at 1.85–1.95 Å, 2 Li at 1.97–2.11 Å
   O (0.610, 0.110, 0.390): 1 Li at 1.97 Å, 3 Ti at 2.01 Å
   O (0.622, 0.642, 0.359): 2 Ti at 1.91–1.99 Å, 1 Ni at 1.96 Å, 1 Li at 2.10 Å
   O (0.637, 0.863, 0.137): 1 Ni at 1.95 Å, 3 Ti at 2.07 Å

e) R3, 145.1 Å³ per formula unit, relative energy 65 meV/atom; a = 5.897 Å, c = 14.459 Å
   Li (0.000, 0.000, 0.120): 4 O at 1.96–2.03 Å
   Li (0.333, 0.667, 0.168): 6 O at 2.07–2.09 Å
   Ti (0.467, 0.994, 0.001): 6 O at 1.81–2.10 Å
   Ni (0.667, 0.333, 0.214): 4 O at 1.94–2.04 Å
   O (0.000, 0.000, 0.261): 3 Ti at 1.99 Å, 1 Li at 2.03 Å
   O (0.667, 0.333, 0.072): 3 Ti at 2.02 Å, 1 Ni at 2.04 Å
   O (0.177, 0.818, 0.072): 2 Ti at 1.81–2.03 Å, 2 Li at 1.96–2.09 Å
   O (0.490, 0.977, 0.260): 2 Ti at 1.87–2.10 Å, 1 Ni at 1.94 Å, 1 Li at 2.07 Å


# Crystal structures of Li2NiV3O8 (±9 kJ/mol)

a) Cm, 142.4 Å³ per formula unit, energy above the lowest 21.8 kJ/mol; a = 11.782 Å, b = 3.943 Å, c = 6.381 Å, β = 106.1 °
   Li: 5 O at 1.97–2.08 Å
   V: 6 O at 1.62–2.37 Å
   Ni: 6 O at 1.98–2.13 Å
   O: 1 to 3 V at 1.62–2.37 Å, 0 to 2 Li at 1.97–2.08 Å, 0 to 2 Ni at 1.98–2.13 Å
b) P31c, 137.3 Å³ per formula unit, energy above the lowest 0.0 kJ/mol; a = 5.756 Å, c = 9.573 Å
   Li: 4 O at 1.77–1.94 Å
   V: 6 O at 1.75–2.15 Å, 2 V at 2.85 Å
   Ni: 6 O at 2.04–2.14 Å
   O: 2 to 3 V at 1.75–2.15 Å, 1 Li at 1.77–1.94 Å, 0 to 1 Ni at 2.04–2.14 Å